Polymorphs of Ga4B2O9 (calculated, from a machine-learned potential, ±2 kcal/mol)

A) C2, 186.0 Å³ per formula unit, relative energy 12.4 kcal/mol; a = 16.403 Å, b = 5.515 Å, c = 11.552 Å, β = 134.6 °
   Ga: 4 to 5 O at 1.79–1.98 Å
   B: 3 O at 1.34–1.42 Å
   O: 0 to 1 B at 1.34–1.42 Å, 1 to 3 Ga at 1.79–1.98 Å
B) Cm, 167.5 Å³ per formula unit, relative energy 0.0 kcal/mol; a = 15.102 Å, b = 5.716 Å, c = 10.794 Å, β = 134.0 °
   Ga: 4 to 6 O at 1.78–2.08 Å
   B: 3 to 4 O at 1.35–1.53 Å
   O: 0 to 1 B at 1.35–1.53 Å, 1 to 4 Ga at 1.78–2.08 Å

---

Polymorphs of Ga4BiAs3 (±7 meV/atom)

a) Amm2, 196.2 Å³ per formula unit, energy above the lowest 3 meV/atom; a = 4.100 Å, b = 8.223 Å, c = 11.639 Å
   Ga (0.000, 0.000, 0.362): 2 As at 2.44 Å, 2 Bi at 2.61 Å
   Ga (0.500, 0.262, 0.631): 3 As at 2.47 Å, 1 Bi at 2.64 Å
   Ga (0.000, 0.000, 0.876): 4 As at 2.51–2.52 Å
   Bi (0.500, 0.000, 0.500): 4 Ga at 2.61–2.64 Å
   As (0.500, 0.000, 0.001): 4 Ga at 2.47–2.51 Å
   As (0.000, 0.751, 0.750): 4 Ga at 2.44–2.52 Å

b) P-43m, 195.9 Å³ per formula unit, energy above the lowest 0 meV/atom; a = 5.808 Å
   Ga (0.261, 0.261, 0.261): 3 As at 2.48 Å, 1 Bi at 2.63 Å
   Bi (0.000, 0.000, 0.000): 4 Ga at 2.63 Å
   As (0.500, 0.500, 0.000): 4 Ga at 2.48 Å